## Crystal structure (computed, from a machine-learned potential, ±0.03 eV per atom)

Ba4Nb3O12
Space group P1 (No. 1), 38 atoms in the conventional cell
Cell: a = 5.810 Å, b = 5.827 Å, c = 19.022 Å, α = 89.59 °, β = 89.32 °, γ = 60.22 °
Ba ×1 at 0.0061 0.0059 0.9986
Ba ×1 at 0.9884 0.0101 0.4970
Ba ×1 at 0.3251 0.3348 0.8566
Ba ×1 at 0.3228 0.3312 0.6321
Ba ×1 at 0.3307 0.3407 0.2546
Ba ×1 at 0.6495 0.6627 0.7549
Ba ×1 at 0.6567 0.6795 0.3540
Ba ×1 at 0.6713 0.6698 0.1308
Nb ×1 at 0.9869 0.9992 0.6978
Nb ×1 at 0.9981 0.0042 0.1973
Nb ×1 at 0.3119 0.3671 0.4416
Nb ×1 at 0.3334 0.3405 0.0656
Nb ×1 at 0.6523 0.6651 0.9382
Nb ×1 at 0.6539 0.6728 0.5666
O ×1 at 0.0404 0.4921 0.0010
O ×1 at 0.9987 0.4809 0.5027
O ×1 at 0.1660 0.1450 0.7399
O ×1 at 0.2237 0.1571 0.3784
O ×1 at 0.1831 0.1659 0.1197
O ×1 at 0.1409 0.6710 0.7417
O ×1 at 0.1691 0.6594 0.3863
O ×1 at 0.1829 0.6560 0.1210
O ×1 at 0.6612 0.1634 0.7423
O ×1 at 0.6129 0.1556 0.3776
O ×1 at 0.6737 0.1642 0.1219
O ×1 at 0.5336 0.4919 0.0064
O ×1 at 0.5142 0.4766 0.5015
O ×1 at 0.3527 0.8075 0.8849
O ×1 at 0.3323 0.8101 0.6207
O ×1 at 0.3291 0.8379 0.2388
O ×1 at 0.5261 0.0000 0.0005
O ×1 at 0.5043 0.9759 0.5057
O ×1 at 0.8549 0.3979 0.8761
O ×1 at 0.8267 0.3268 0.6215
O ×1 at 0.8415 0.3267 0.2420
O ×1 at 0.7759 0.9058 0.8954
O ×1 at 0.8240 0.8177 0.6220
O ×1 at 0.8448 0.8309 0.2412
Volume 279.5 Å³ per formula unit, formation energy -58.37 eV per formula unit